# Relaxed crystal structures (computed, ±1.2 kcal/mol per atom)

### Sr3CaIrO6
Space group R-3c (No. 167), 66 atoms in the conventional cell
Cell: a = 9.695 Å, c = 11.441 Å
Sr ×18; neighbours 8 O at 2.53–2.76 Å
Ca ×6; neighbours 6 O at 2.33 Å
Ir ×6; neighbours 6 O at 2.04 Å
O ×36; neighbours 1 Ir at 2.04 Å, 1 Ca at 2.33 Å, 4 Sr at 2.53–2.76 Å
Volume 155.2 Å³ per formula unit, formation energy -666 kcal/mol

### Ca2TiIrO6
Space group P2_1/c (No. 14), 20 atoms in the conventional cell
Cell: a = 5.360 Å, b = 5.480 Å, c = 9.314 Å, β = 125.03 °
Ca ×4; neighbours 9 O at 2.32–3.10 Å
Ti ×2; neighbours 6 O at 1.94–1.96 Å
Ir ×2; neighbours 6 O at 1.99–2.01 Å
O ×4; neighbours 1 Ti at 1.94 Å, 1 Ir at 1.99 Å, 3 Ca at 2.32–3.10 Å
O ×4; neighbours 1 Ti at 1.95 Å, 1 Ir at 2.01 Å, 3 Ca at 2.35–2.68 Å
O ×4; neighbours 1 Ti at 1.96 Å, 1 Ir at 1.99 Å, 3 Ca at 2.35–2.65 Å
Volume 112.0 Å³ per formula unit, formation energy -610 kcal/mol

### Ca2IrVO6
Space group P2_1/c (No. 14), 20 atoms in the conventional cell
Cell: a = 5.304 Å, b = 5.438 Å, c = 9.223 Å, β = 124.95 °
Ca ×4; neighbours 10 O at 2.30–3.15 Å
V ×2; neighbours 6 O at 1.88–1.90 Å
Ir ×2; neighbours 6 O at 2.01 Å
O ×4; neighbours 1 V at 1.88 Å, 1 Ir at 2.01 Å, 4 Ca at 2.30–3.15 Å
O ×4; neighbours 1 V at 1.90 Å, 1 Ir at 2.02 Å, 3 Ca at 2.33–2.64 Å
O ×4; neighbours 1 V at 1.90 Å, 1 Ir at 2.02 Å, 3 Ca at 2.32–2.62 Å
Volume 109.0 Å³ per formula unit, formation energy -560 kcal/mol

### Ca5Ir19P12
Space group P-62m (No. 189), 36 atoms in the conventional cell
Cell: a = 12.569 Å, c = 3.929 Å
Ca ×3; neighbours 6 P at 2.96–3.01 Å, 10 Ir at 3.02–3.38 Å, 4 Ca at 3.93–3.97 Å
Ca ×2; neighbours 6 P at 2.92 Å, 12 Ir at 3.10–3.66 Å, 2 Ca at 3.93 Å
P ×6; neighbours 7 Ir at 2.26–2.84 Å, 2 Ca at 2.92 Å
P ×3; neighbours 5 Ir at 2.26–2.40 Å, 4 Ca at 3.01 Å
P ×3; neighbours 7 Ir at 2.29–2.57 Å, 2 Ca at 2.96 Å
Ir ×6; neighbours 4 P at 2.36–2.40 Å, 5 Ir at 2.78–2.93 Å, 3 Ca at 3.14 Å
Ir ×6; neighbours 4 P at 2.26–2.57 Å, 5 Ir at 2.80–2.82 Å, 3 Ca at 3.10–3.38 Å
Ir ×3; neighbours 4 P at 2.34–2.40 Å, 6 Ir at 2.78–2.91 Å, 2 Ca at 3.18 Å
Ir ×3; neighbours 5 P at 2.29–2.84 Å, 8 Ir at 2.81–2.93 Å, 2 Ca at 3.66 Å
Ir ×1; neighbours 3 P at 2.26 Å, 6 Ca at 3.02 Å
Volume 537.6 Å³ per formula unit, formation energy -565 kcal/mol

### Ca4Ir8P7
Space group P2_1/m (No. 11), 38 atoms in the conventional cell
Cell: a = 12.517 Å, b = 3.936 Å, c = 13.004 Å, β = 98.81 °
Ca ×2; neighbours 6 P at 2.96–3.05 Å, 9 Ir at 3.04–3.20 Å, 4 Ca at 3.94–4.24 Å
Ca ×2; neighbours 6 P at 2.98–3.00 Å, 9 Ir at 3.02–3.24 Å, 4 Ca at 3.94–4.06 Å
Ca ×2; neighbours 7 P at 2.85–3.25 Å, 9 Ir at 3.08–3.62 Å, 4 Ca at 3.94–4.24 Å
Ca ×2; neighbours 8 P at 2.74–3.50 Å, 9 Ir at 3.06–3.57 Å, 2 Ca at 3.94 Å
P ×2; neighbours 5 Ir at 2.30–2.47 Å, 4 Ca at 3.05–3.33 Å
P ×2; neighbours 5 Ir at 2.32–2.41 Å, 4 Ca at 3.00–3.11 Å
P ×2; neighbours 4 Ir at 2.28–2.46 Å, 4 Ca at 3.17–3.36 Å
P ×2; neighbours 4 Ir at 2.26–2.38 Å, 5 Ca at 2.99–3.50 Å
P ×2; neighbours 4 Ir at 2.29–2.34 Å, 3 Ca at 2.85–3.00 Å
P ×2; neighbours 4 Ir at 2.30–2.34 Å, 3 Ca at 2.74–2.98 Å
P ×2; neighbours 5 Ir at 2.33–2.44 Å, 4 Ca at 2.96–2.99 Å
Ir ×2; neighbours 4 P at 2.38–2.47 Å, 4 Ir at 2.76 Å, 4 Ca at 3.14–3.38 Å
Ir ×2; neighbours 3 P at 2.26–2.33 Å, 6 Ca at 3.02–3.11 Å
Ir ×2; neighbours 4 P at 2.37–2.46 Å, 4 Ir at 2.76–2.80 Å, 4 Ca at 3.12–3.35 Å
Ir ×2; neighbours 4 P at 2.29–2.41 Å, 2 Ir at 2.77 Å, 4 Ca at 3.04–3.28 Å
Ir ×2; neighbours 4 P at 2.33–2.44 Å, 4 Ir at 2.76–2.81 Å, 4 Ca at 3.06–3.24 Å
Ir ×2; neighbours 4 P at 2.28–2.34 Å, 2 Ir at 2.86 Å, 5 Ca at 3.27–3.62 Å
Ir ×2; neighbours 4 P at 2.30–2.44 Å, 2 Ir at 2.81 Å, 5 Ca at 3.12–3.57 Å
Ir ×2; neighbours 4 P at 2.30–2.41 Å, 2 Ir at 2.76 Å, 4 Ca at 3.14–3.20 Å
Volume 316.6 Å³ per formula unit, formation energy -367 kcal/mol

### CaIr3Si7
Space group R-3c (No. 167), 66 atoms in the conventional cell
Cell: a = 7.553 Å, c = 19.984 Å
Ca ×6; neighbours 6 Ir at 3.06 Å, 12 Si at 3.12–3.16 Å
Si ×36; neighbours 3 Ir at 2.44–2.51 Å, 2 Si at 2.58 Å, 2 Ca at 3.12–3.16 Å
Si ×6; neighbours 3 Ir at 2.42 Å
Ir ×18; neighbours 7 Si at 2.42–2.51 Å, 2 Ca at 3.06 Å
Volume 164.5 Å³ per formula unit, formation energy -152 kcal/mol